TmCuGe polymorphs (calculated, machine-learned potential, ±0.5 kcal/mol)

1) P6_3/mmc, 54.6 Å³ per formula unit, energy above the lowest 0.0 kcal/mol
   Tm: 6 Ge at 3.01 Å, 6 Cu at 3.01 Å, 8 Tm at 3.61–4.18 Å
   Cu: 3 Ge at 2.41 Å, 6 Tm at 3.01 Å
   Ge: 3 Cu at 2.41 Å, 6 Tm at 3.01 Å
2) P-6m2, 54.4 Å³ per formula unit, energy above the lowest 3.7 kcal/mol
   Tm: 6 Ge at 3.01 Å, 6 Cu at 3.01 Å, 8 Tm at 3.62–4.17 Å
   Cu: 3 Ge at 2.41 Å, 6 Tm at 3.01 Å
   Ge: 3 Cu at 2.41 Å, 6 Tm at 3.01 Å

* * *

TmCuSi polymorphs

1) P6_3/mmc, 53.1 Å³ per formula unit, energy above the lowest 0.0 kcal/mol; a = 4.114 Å, c = 7.238 Å
   Tm (0.000, 0.000, 0.500): 6 Cu at 2.99 Å, 6 Si at 2.99 Å, 8 Tm at 3.62–4.11 Å
   Cu (0.333, 0.667, 0.250): 3 Si at 2.38 Å, 6 Tm at 2.99 Å
   Si (0.667, 0.333, 0.250): 3 Cu at 2.38 Å, 6 Tm at 2.99 Å

2) P-6m2, 52.6 Å³ per formula unit, energy above the lowest 3.0 kcal/mol; a = 4.108 Å, c = 3.602 Å
   Tm (0.333, 0.667, 0.000): 6 Cu at 2.98 Å, 6 Si at 2.98 Å, 8 Tm at 3.60–4.11 Å
   Cu (0.000, 0.000, 0.500): 3 Si at 2.37 Å, 6 Tm at 2.98 Å
   Si (0.667, 0.333, 0.500): 3 Cu at 2.37 Å, 6 Tm at 2.98 Å

* * *

TmFe2 polymorphs (±1.9 kJ/mol)

A) P6_3/mmc, 47.4 Å³ per formula unit, relative energy 5.0 kJ/mol; a = 5.123 Å, c = 8.346 Å
   Tm (0.333, 0.667, 0.437): 12 Fe at 3.00 Å, 4 Tm at 3.13 Å
   Fe (0.000, 0.000, 0.500): 6 Fe at 2.55 Å, 6 Tm at 3.00 Å
   Fe (0.834, 0.166, 0.250): 6 Fe at 2.55–2.57 Å, 6 Tm at 3.00 Å

B) Fd-3m, 47.3 Å³ per formula unit, relative energy 0.0 kJ/mol; a = 7.231 Å; origin choice 2
   Tm (0.625, 0.625, 0.125): 12 Fe at 3.00 Å, 4 Tm at 3.13 Å
   Fe (0.500, 0.500, 0.500): 6 Fe at 2.56 Å, 6 Tm at 3.00 Å

* * *

TmFeAl polymorphs (±7 meV/atom)

A) Amm2, 52.5 Å³ per formula unit, energy above the lowest 0 meV/atom; a = 8.641 Å, b = 5.335 Å, c = 9.117 Å
   Tm (0.196, 0.500, 0.166): 5 Fe at 3.00–3.16 Å, 7 Al at 3.10–3.16 Å, 4 Tm at 3.25–3.38 Å
   Tm (0.323, 0.500, 0.831): 5 Al at 3.02–3.17 Å, 7 Fe at 3.04–3.17 Å, 4 Tm at 3.05–3.25 Å
   Al (0.263, 0.500, 0.505): 4 Fe at 2.60–2.71 Å, 2 Al at 2.78 Å, 6 Tm at 3.02–3.15 Å
   Al (0.000, 0.746, 0.912): 2 Fe at 2.60–2.68 Å, 4 Al at 2.63–2.78 Å, 6 Tm at 3.12–3.17 Å
   Fe (0.000, 0.500, 0.666): 6 Al at 2.60–2.71 Å, 6 Tm at 3.16–3.17 Å
   Fe (0.500, 0.266, 0.088): 4 Fe at 2.50–2.83 Å, 2 Al at 2.60 Å, 6 Tm at 3.00–3.07 Å
   Fe (0.500, 0.500, 0.329): 4 Fe at 2.52–2.76 Å, 2 Al at 2.60 Å, 6 Tm at 3.02–3.07 Å

B) Amm2, 52.7 Å³ per formula unit, energy above the lowest 4 meV/atom; a = 8.525 Å, b = 5.332 Å, c = 9.269 Å
   Tm (0.185, 0.500, 0.167): 7 Fe at 3.06–3.15 Å, 5 Al at 3.10 Å, 4 Tm at 3.15–3.25 Å
   Tm (0.302, 0.000, 0.337): 5 Fe at 3.00–3.23 Å, 7 Al at 3.02–3.18 Å, 4 Tm at 3.22–3.38 Å
   Al (0.000, 0.000, 0.165): 6 Fe at 2.60–2.72 Å, 6 Tm at 3.02–3.10 Å
   Al (0.500, 0.245, 0.082): 4 Al at 2.62–2.71 Å, 2 Fe at 2.71 Å, 6 Tm at 3.11–3.18 Å
   Al (0.500, 0.500, 0.335): 4 Al at 2.64–2.71 Å, 2 Fe at 2.66 Å, 6 Tm at 3.10–3.16 Å
   Fe (0.240, 0.500, 0.493): 2 Fe at 2.53 Å, 4 Al at 2.60–2.71 Å, 6 Tm at 3.06–3.23 Å
   Fe (0.000, 0.252, 0.421): 4 Fe at 2.53–2.69 Å, 2 Al at 2.63–2.72 Å, 6 Tm at 3.00–3.12 Å

* * *

TmFeO3 polymorphs (±0.8 kcal/mol)

A) P6_3cm, 60.4 Å³ per formula unit, relative energy 0.1 kcal/mol; a = 5.990 Å, c = 11.673 Å
   Tm (0.333, 0.667, 0.233): 7 O at 2.23–2.48 Å
   Tm (0.000, 0.000, 0.777): 7 O at 2.24–2.34 Å
   Fe (0.000, 0.666, 0.501): 5 O at 1.92–2.02 Å
   O (0.361, 0.361, 0.337): 1 Fe at 1.92 Å, 3 Tm at 2.27 Å
   O (0.305, 0.000, 0.166): 1 Fe at 1.94 Å, 3 Tm at 2.23 Å
   O (0.333, 0.667, 0.521): 3 Fe at 2.01 Å, 1 Tm at 2.48 Å
   O (0.000, 0.000, 0.977): 3 Fe at 2.02 Å, 1 Tm at 2.34 Å

B) Pnma, 54.8 Å³ per formula unit, relative energy 0.0 kcal/mol; a = 5.570 Å, b = 7.550 Å, c = 5.216 Å
   Tm (0.427, 0.750, 0.021): 9 O at 2.19–3.19 Å
   Fe (0.000, 0.500, 0.000): 6 O at 2.00–2.03 Å
   O (0.807, 0.439, 0.689): 2 Fe at 2.00–2.03 Å, 3 Tm at 2.24–2.68 Å
   O (0.955, 0.250, 0.120): 2 Fe at 2.00 Å, 3 Tm at 2.19–3.19 Å

* * *

TmGa6 polymorphs (±7 meV/atom)

a) P4/nbm, 128.9 Å³ per formula unit, energy above the lowest 0 meV/atom
   Tm: 16 Ga at 3.01–3.76 Å, 4 Tm at 4.15 Å
   Ga: 5 to 6 Ga at 2.41–3.03 Å, 2 to 4 Tm at 3.01–3.76 Å
b) P1, 132.9 Å³ per formula unit, energy above the lowest 91 meV/atom
   Tm: 13 to 14 Ga at 2.91–3.86 Å, 3 Tm at 3.96–4.28 Å
   Ga: 4 to 8 Ga at 2.48–3.04 Å, 1 to 4 Tm at 2.91–3.86 Å